## Relaxed crystal structures (calculated, ±0.03 eV/atom)

### Fe2GeO4
Space group Fd-3m (No. 227), 56 atoms in the conventional cell, origin choice 2
Cell: a = 8.370 Å
Fe ×16 at 0.7500 0.2500 0.0000
Ge ×8 at 0.8750 0.3750 0.3750
O ×32 at 0.7529 0.2529 0.2529
Volume 73.3 Å³ per formula unit, formation energy -1.740 eV/atom

### FeGeO3
Space group C2/c (No. 15), 40 atoms in the conventional cell
Cell: a = 9.740 Å, b = 9.094 Å, c = 5.177 Å, β = 101.59 °
Fe ×4 at 0.0000 0.9084 0.2500
Fe ×4 at 0.0000 0.2705 0.2500
Ge ×8 at 0.1991 0.5924 0.2842
O ×8 at 0.3809 0.5898 0.3595
O ×8 at 0.1166 0.7413 0.1184
O ×8 at 0.1405 0.5658 0.5867
Volume 56.1 Å³ per formula unit, formation energy -1.807 eV/atom

### Fe5Ge3O12
Space group I-42d (No. 122), 80 atoms in the conventional cell
Cell: a = 6.852 Å, c = 18.683 Å
Fe ×8 at 0.7500 0.7396 0.3750
Fe ×8 at 0.0000 0.5000 0.4776
Fe ×4 at 0.5000 0.0000 0.2500
Ge ×8 at 0.7500 0.1565 0.3750
Ge ×4 at 0.0000 0.5000 0.2500
O ×16 at 0.2293 0.0328 0.1467
O ×16 at 0.7849 0.5597 0.2953
O ×16 at 0.7710 0.9831 0.3041
Volume 219.3 Å³ per formula unit, formation energy -1.765 eV/atom

### SmFeGe2O7
Space group P2_1/c (No. 14), 44 atoms in the conventional cell
Cell: a = 7.149 Å, b = 6.587 Å, c = 12.860 Å, β = 117.28 °
Sm ×4 at 0.7618 0.1470 0.5248
Fe ×4 at 0.7909 0.3989 0.7685
Ge ×4 at 0.7814 0.6574 0.5368
Ge ×4 at 0.2969 0.4113 0.7233
O ×4 at 0.5874 0.8278 0.5156
O ×4 at 0.7858 0.1083 0.7180
O ×4 at 0.5674 0.3744 0.8088
O ×4 at 0.0107 0.3343 0.9265
O ×4 at 0.7433 0.9991 0.9172
O ×4 at 0.7901 0.4521 0.6229
O ×4 at 0.1494 0.1886 0.6866
Volume 134.5 Å³ per formula unit, formation energy -2.389 eV/atom

---

## Relaxed crystal structures (±1.2 kcal/mol per atom)

### ZnFeGe2O6
Space group C2/c (No. 15), 40 atoms in the conventional cell
Cell: a = 9.692 Å, b = 9.064 Å, c = 5.166 Å, β = 101.39 °
Zn ×4 at 0.0000 0.2686 0.7500
Fe ×4 at 0.0000 0.9083 0.7500
Ge ×8 at 0.8014 0.5930 0.7192
O ×8 at 0.8596 0.4333 0.9144
O ×8 at 0.8842 0.2582 0.3854
O ×8 at 0.6188 0.5915 0.6405
Volume 111.2 Å³ per formula unit, formation energy -431 kcal/mol

### Fe5GeP
Space group Cm (No. 8), 84 atoms in the conventional cell
Cell: a = 6.761 Å, b = 11.738 Å, c = 12.453 Å, β = 90.17 °
Fe ×2 at 0.0017 0.0000 0.5443
Fe ×2 at 0.5057 0.5000 0.0432
Fe ×2 at 0.8648 0.5000 0.2863
Fe ×4 at 0.8174 0.8172 0.2830
Fe ×2 at 0.6336 0.0000 0.7890
Fe ×4 at 0.6845 0.6810 0.7933
Fe ×2 at 0.1786 0.5000 0.1767
Fe ×4 at 0.6576 0.6624 0.1704
Fe ×2 at 0.3308 0.0000 0.6801
Fe ×4 at 0.8368 0.8361 0.6784
Fe ×2 at 0.7209 0.0000 0.3878
Fe ×4 at 0.6406 0.6407 0.3874
Fe ×2 at 0.2866 0.0000 0.8892
Fe ×4 at 0.8593 0.8601 0.8804
Fe ×4 at 0.0009 0.6664 0.3852
Fe ×4 at 0.4966 0.8268 0.9169
Fe ×2 at 0.8523 0.5000 0.0885
Fe ×4 at 0.8169 0.8194 0.0771
Fe ×2 at 0.6581 0.0000 0.5923
Fe ×4 at 0.6742 0.6717 0.5947
Ge ×2 at 0.0027 0.0000 0.2498
Ge ×2 at 0.5029 0.5000 0.7455
Ge ×2 at 0.8505 0.5000 0.4852
Ge ×4 at 0.8260 0.8245 0.4844
Ge ×2 at 0.6595 0.0000 0.9836
P ×4 at 0.6650 0.6654 0.9814
P ×4 at 0.9979 0.6664 0.2021
P ×4 at 0.5020 0.8309 0.7265
Volume 82.4 Å³ per formula unit, formation energy -21 kcal/mol